Crystal structures (calculated, ±3 kJ/mol per atom)

### Tl2AlOF5
Space group Cmcm (No. 63), 36 atoms in the conventional cell
Cell: a = 9.255 Å, b = 8.843 Å, c = 7.210 Å
Al ×4 at 0.5000 0.5000 0.5000
Tl ×8 at 0.1806 0.3479 0.2500
O ×4 at 0.0000 0.5028 0.2500
F ×8 at 0.6952 0.5000 0.5000
F ×8 at 0.0000 0.1972 0.4571
F ×4 at 0.0000 0.9611 0.2500
Volume 147.5 Å³ per formula unit, formation energy -1951 kJ/mol

### FeTaO3
Space group Pm-3m (No. 221), 5 atoms in the conventional cell
Cell: a = 3.931 Å
Ta ×1 at 0.5000 0.5000 0.5000
Fe ×1 at 0.0000 0.0000 0.0000
O ×3 at 0.5000 0.5000 0.0000
Volume 60.7 Å³ per formula unit, formation energy -907 kJ/mol

Crystal structures (±0.7 kcal/mol per atom)

Ti2O3
Space group Cmcm (No. 63), 40 atoms in the conventional cell
Cell: a = 2.899 Å, b = 9.675 Å, c = 15.697 Å
Ti ×8 at 0.5000 0.3529 0.0409; neighbours 6 O at 1.99–2.13 Å, 4 Ti at 2.78–2.90 Å
Ti ×8 at 0.0000 0.4016 0.6427; neighbours 6 O at 1.80–2.43 Å, 2 Ti at 2.90 Å
O ×4 at 0.5000 0.0000 0.5000; neighbours 6 Ti at 2.13–2.43 Å
O ×8 at 0.0000 0.0336 0.8534; neighbours 3 Ti at 1.93–1.99 Å
O ×8 at 0.5000 0.2813 0.9124; neighbours 5 Ti at 2.05–2.13 Å
O ×4 at 0.0000 0.3373 0.7500; neighbours 2 Ti at 1.80 Å
Volume 55.0 Å³ per formula unit, formation energy -341 kcal/mol

LiMn4O8
Space group P2_1/c (No. 14), 52 atoms in the conventional cell
Cell: a = 9.269 Å, b = 5.684 Å, c = 13.559 Å, β = 131.32 °
Li ×4 at 0.1588 0.8703 0.3904; neighbours 5 O at 2.09–2.20 Å
Mn ×4 at 0.4725 0.8750 0.3947; neighbours 6 O at 1.87–1.94 Å
Mn ×4 at 0.4650 0.3750 0.3926; neighbours 6 O at 1.88–1.96 Å
Mn ×4 at 0.8180 0.8753 0.9115; neighbours 6 O at 1.88–1.95 Å
Mn ×4 at 0.8201 0.3748 0.9057; neighbours 6 O at 1.87–1.93 Å
O ×4 at 0.4054 0.1231 0.1121; neighbours 3 Mn at 1.87–1.88 Å
O ×4 at 0.3956 0.6269 0.1045; neighbours 3 Mn at 1.88–1.91 Å, 1 Li at 2.20 Å
O ×4 at 0.2650 0.1279 0.7086; neighbours 3 Mn at 1.87–1.89 Å
O ×4 at 0.2666 0.6223 0.7099; neighbours 3 Mn at 1.87–1.90 Å
O ×4 at 0.3522 0.8682 0.9152; neighbours 3 Mn at 1.91–1.96 Å, 1 Li at 2.09 Å
O ×4 at 0.3498 0.3820 0.9148; neighbours 3 Mn at 1.92–1.95 Å, 1 Li at 2.11 Å
O ×4 at 0.9298 0.3681 0.5354; neighbours 3 Mn at 1.92–1.94 Å, 1 Li at 2.15 Å
O ×4 at 0.9275 0.8823 0.5374; neighbours 3 Mn at 1.92–1.95 Å, 1 Li at 2.15 Å
Volume 134.1 Å³ per formula unit, formation energy -583 kcal/mol

V2OF5
Space group P1 (No. 1), 24 atoms in the conventional cell
Cell: a = 4.539 Å, b = 8.242 Å, c = 8.315 Å, α = 119.10 °, β = 90.01 °, γ = 90.40 °
V ×1 at 0.0033 0.3352 0.9997; neighbours 5 F at 1.89–1.98 Å, 1 O at 2.01 Å
V ×1 at 0.5211 0.0237 0.6774; neighbours 1 O at 1.62 Å, 5 F at 1.91–2.03 Å
V ×1 at 0.9815 0.6617 0.6457; neighbours 1 O at 1.63 Å, 5 F at 1.91–2.03 Å
V ×1 at 0.5009 0.3364 0.3373; neighbours 5 F at 1.89–1.98 Å, 1 O at 2.01 Å
V ×1 at 0.9987 0.9913 0.3279; neighbours 5 F at 1.89–1.97 Å, 1 O at 2.01 Å
V ×1 at 0.5186 0.6853 0.0004; neighbours 1 O at 1.62 Å, 5 F at 1.90–2.04 Å
O ×1 at 0.7371 0.2036 0.7787; neighbours 2 V at 1.62–2.01 Å
O ×1 at 0.7733 0.5557 0.4639; neighbours 2 V at 1.63–2.01 Å
O ×1 at 0.7289 0.8674 0.1087; neighbours 2 V at 1.62–2.01 Å
F ×1 at 0.2485 0.1209 0.8875; neighbours 2 V at 1.91–1.97 Å
F ×1 at 0.2548 0.4551 0.9085; neighbours 2 V at 1.89–2.04 Å
F ×1 at 0.2480 0.0980 0.5506; neighbours 2 V at 1.91–1.97 Å
F ×1 at 0.2387 0.7537 0.8743; neighbours 2 V at 1.90–2.03 Å
F ×1 at 0.7502 0.5639 0.7799; neighbours 2 V at 1.92–1.96 Å
F ×1 at 0.7533 0.2106 0.4263; neighbours 2 V at 1.92–1.94 Å
F ×1 at 0.7485 0.8837 0.7677; neighbours 2 V at 1.93–1.95 Å
F ×1 at 0.2571 0.4495 0.5486; neighbours 2 V at 1.90–1.98 Å
F ×1 at 0.2585 0.7944 0.5801; neighbours 2 V at 1.91–2.03 Å
F ×1 at 0.2398 0.1146 0.2330; neighbours 2 V at 1.90–1.98 Å
F ×1 at 0.7402 0.8990 0.4479; neighbours 2 V at 1.92–1.95 Å
F ×1 at 0.7466 0.2388 0.1201; neighbours 2 V at 1.94 Å
F ×1 at 0.2592 0.4359 0.2211; neighbours 2 V at 1.89–1.98 Å
F ×1 at 0.2431 0.7799 0.2123; neighbours 2 V at 1.89–1.99 Å
F ×1 at 0.7486 0.5457 0.0936; neighbours 2 V at 1.91–1.97 Å
Volume 90.6 Å³ per formula unit, formation energy -552 kcal/mol

Li2FeTiO4
Space group I4/mmm (No. 139), 16 atoms in the conventional cell
Cell: a = 4.169 Å, c = 7.881 Å
Li ×4 at 0.0000 0.5000 0.7500; neighbours 6 O at 1.97–2.09 Å
Ti ×2 at 0.5000 0.5000 0.5000; neighbours 6 O at 1.87–2.08 Å
Fe ×2 at 0.0000 0.0000 0.5000; neighbours 6 O at 2.07–2.08 Å
O ×4 at 0.5000 0.5000 0.2625; neighbours 1 Ti at 1.87 Å, 1 Fe at 2.07 Å, 4 Li at 2.09 Å
O ×4 at 0.5000 0.0000 0.5000; neighbours 2 Li at 1.97 Å, 2 Ti at 2.08 Å, 2 Fe at 2.08 Å
Volume 68.5 Å³ per formula unit, formation energy -453 kcal/mol